Polymorphs of Y2Cr3O12 (computed, ±3 kcal/mol)

a) Fddd, 233.7 Å³ per formula unit, energy above the lowest 0.0 kcal/mol; a = 6.213 Å, b = 10.042 Å, c = 29.962 Å
   Y: 8 O at 2.24–2.44 Å
   Cr: 4 O at 1.62–1.68 Å
   O: 1 Cr at 1.62–1.68 Å, 1 to 2 Y at 2.24–2.44 Å

b) P-1, 216.7 Å³ per formula unit, energy above the lowest 3.9 kcal/mol; a = 5.021 Å, b = 6.719 Å, c = 14.013 Å, α = 84.3 °, β = 79.9 °, γ = 68.7 °
   Y: 8 O at 2.30–2.50 Å
   Cr: 4 O at 1.62–1.72 Å
   O: 1 Cr at 1.62–1.72 Å, 1 to 2 Y at 2.30–2.50 Å


Polymorphs of Y2CuAu (±7 meV/atom)

1) Fm-3m, 86.6 Å³ per formula unit, energy above the lowest 0 meV/atom
   Y: 4 Au at 3.04 Å, 4 Cu at 3.04 Å, 6 Y at 3.51 Å
   Cu: 8 Y at 3.04 Å
   Au: 8 Y at 3.04 Å
2) Imm2, 91.6 Å³ per formula unit, energy above the lowest 202 meV/atom
   Y: 3 Cu at 2.82–2.91 Å, 4 Au at 3.01–3.97 Å, 8 Y at 3.40–4.62 Å
   Cu: 2 Au at 2.82 Å, 6 Y at 2.82–2.91 Å
   Au: 2 Cu at 2.82 Å, 8 Y at 3.01–3.97 Å